Crystal structures (computed, machine-learned potential, ±0.03 eV/atom)

### Cs2CdI4
Space group Pnma (No. 62), 28 atoms in the conventional cell
Cell: a = 10.768 Å, b = 8.318 Å, c = 14.729 Å
Cs ×4 at 0.9775 0.2500 0.1667; neighbours 9 I at 3.79–4.33 Å
Cs ×4 at 0.1129 0.2500 0.5754; neighbours 8 I at 3.83–4.24 Å
Cd ×4 at 0.2214 0.2500 0.9237; neighbours 4 I at 2.75–2.78 Å
I ×8 at 0.6695 0.4854 0.1563; neighbours 1 Cd at 2.76 Å, 4 Cs at 3.85–3.98 Å
I ×4 at 0.6827 0.7500 0.9010; neighbours 1 Cd at 2.78 Å, 5 Cs at 3.79–4.24 Å
I ×4 at 0.9673 0.2500 0.9056; neighbours 1 Cd at 2.75 Å, 4 Cs at 3.83–4.33 Å
Volume 329.8 Å³ per formula unit, formation energy -1.356 eV/atom

### Cs2CdI4
Space group P2_1/m (No. 11), 14 atoms in the conventional cell
Cell: a = 7.816 Å, b = 8.228 Å, c = 10.808 Å, β = 110.11 °
Cs ×2 at 0.2994 0.7500 0.5907; neighbours 8 I at 3.80–4.22 Å
Cs ×2 at 0.1953 0.7500 0.0361; neighbours 9 I at 3.76–4.30 Å
Cd ×2 at 0.1926 0.2500 0.7796; neighbours 4 I at 2.75–2.79 Å
I ×4 at 0.9581 0.9870 0.7154; neighbours 1 Cd at 2.77 Å, 4 Cs at 3.85–3.94 Å
I ×2 at 0.6379 0.7500 0.9468; neighbours 1 Cd at 2.79 Å, 5 Cs at 3.85–4.30 Å
I ×2 at 0.5769 0.7500 0.3633; neighbours 1 Cd at 2.75 Å, 4 Cs at 3.76–4.22 Å
Volume 326.3 Å³ per formula unit, formation energy -1.364 eV/atom


### CsCdInTe3
Space group C2/c (No. 15), 96 atoms in the conventional cell
Cell: a = 12.480 Å, b = 12.479 Å, c = 24.323 Å, β = 97.37 °
Cs ×8 at 0.5816 0.3123 0.5767; neighbours 8 Te at 3.78–4.46 Å, 2 Cs at 4.41 Å, 2 Cd at 4.73 Å, 1 In at 4.79 Å
Cs ×8 at 0.3318 0.0626 0.5765; neighbours 8 Te at 3.79–4.46 Å, 2 Cs at 4.41 Å, 2 Cd at 4.74 Å, 1 In at 4.78 Å
Cd ×4 at 0.5000 0.4388 0.7500; neighbours 4 Te at 2.79–2.81 Å, 2 Cs at 4.73 Å
Cd ×4 at 0.5000 0.9361 0.7500; neighbours 4 Te at 2.79–2.81 Å, 2 Cs at 4.74 Å
Cd ×8 at 0.2486 0.1875 0.7500; neighbours 4 Te at 2.79–2.81 Å, 2 Cs at 4.73 Å
In ×8 at 0.4680 0.6875 0.6220; neighbours 4 Te at 2.77–2.79 Å, 1 Cs at 4.79 Å
In ×8 at 0.7180 0.9375 0.6218; neighbours 4 Te at 2.76–2.79 Å, 1 Cs at 4.78 Å
Te ×8 at 0.8254 0.0628 0.5510; neighbours 2 In at 2.79 Å, 4 Cs at 3.79–4.46 Å
Te ×8 at 0.3681 0.3016 0.6787; neighbours 1 In at 2.76 Å, 2 Cd at 2.81 Å, 2 Cs at 3.87 Å
Te ×8 at 0.5750 0.8123 0.5510; neighbours 2 In at 2.79 Å, 4 Cs at 3.78–4.46 Å
Te ×8 at 0.3462 0.8236 0.6792; neighbours 1 In at 2.77 Å, 2 Cd at 2.79 Å, 2 Cs at 3.88 Å
Te ×8 at 0.5963 0.0734 0.6788; neighbours 1 In at 2.76 Å, 2 Cd at 2.81 Å, 2 Cs at 3.87 Å
Te ×8 at 0.1184 0.0514 0.6791; neighbours 1 In at 2.77 Å, 2 Cd at 2.79 Å, 2 Cs at 3.88 Å
Volume 234.8 Å³ per formula unit, formation energy -0.776 eV/atom

### Cs2K2Cd3O5
Space group P-1 (No. 2), 24 atoms in the conventional cell
Cell: a = 6.526 Å, b = 9.137 Å, c = 9.345 Å, α = 66.10 °, β = 73.92 °, γ = 71.69 °
Cs ×2 at 0.0552 0.5787 0.6520; neighbours 7 O at 2.86–3.87 Å
Cs ×2 at 0.6080 0.2911 0.7485; neighbours 6 O at 2.82–3.75 Å
K ×2 at 0.0552 0.9475 0.6959; neighbours 5 O at 2.69–3.01 Å
K ×2 at 0.2429 0.5695 0.9796; neighbours 5 O at 2.62–2.87 Å
Cd ×2 at 0.5997 0.8171 0.5039; neighbours 4 O at 2.17–2.41 Å
Cd ×2 at 0.1226 0.1420 0.9070; neighbours 4 O at 2.14–2.33 Å
Cd ×2 at 0.4333 0.1693 0.1704; neighbours 4 O at 2.17–2.27 Å
O ×2 at 0.8180 0.7180 0.9785; neighbours 2 Cd at 2.14–2.17 Å, 3 K at 2.64–3.01 Å, 3 Cs at 3.21–3.55 Å
O ×2 at 0.4343 0.3665 0.2594; neighbours 2 Cd at 2.17–2.27 Å, 2 K at 2.62–2.87 Å, 3 Cs at 3.00–3.87 Å
O ×2 at 0.3190 0.9979 0.4059; neighbours 3 Cd at 2.17–2.41 Å, 2 K at 2.69–2.72 Å, 2 Cs at 3.35–3.78 Å
O ×2 at 0.1074 0.2547 0.6544; neighbours 2 Cd at 2.17 Å, 1 K at 2.79 Å, 4 Cs at 2.86–3.75 Å
O ×2 at 0.7673 0.1226 0.0376; neighbours 3 Cd at 2.17–2.33 Å, 2 K at 2.73–2.79 Å, 1 Cs at 2.82 Å
Volume 238.2 Å³ per formula unit, formation energy -1.352 eV/atom